## Relaxed crystal structures (computed, from a machine-learned potential, ±3 kJ/mol per atom)

### V7O3
Space group P-1 (No. 2), 10 atoms in the conventional cell
Cell: a = 4.598 Å, b = 4.906 Å, c = 5.055 Å, α = 98.05 °, β = 105.62 °, γ = 96.10 °
V ×1; neighbours 2 O at 2.10 Å, 6 V at 2.58–2.86 Å
V ×2; neighbours 3 O at 2.05–2.11 Å, 6 V at 2.44–2.74 Å
V ×2; neighbours 2 O at 2.02–2.07 Å, 8 V at 2.52–2.87 Å
V ×2; neighbours 3 O at 2.02–2.07 Å, 6 V at 2.47–2.87 Å
O ×2; neighbours 6 V at 2.02–2.11 Å
O ×1; neighbours 6 V at 2.05–2.07 Å
Volume 107.5 Å³ per formula unit, formation energy -1269 kJ/mol

### V2O3
Space group R-3 (No. 148), 30 atoms in the conventional cell
Cell: a = 5.946 Å, c = 16.826 Å
V ×6; neighbours 3 O at 1.83 Å, 1 V at 2.12 Å
V ×6; neighbours 3 O at 1.72 Å, 1 V at 2.54 Å
O ×18; neighbours 2 V at 1.72–1.83 Å
Volume 85.9 Å³ per formula unit, formation energy -949 kJ/mol

### V2O5
Space group P1 (No. 1), 14 atoms in the conventional cell
Cell: a = 3.189 Å, b = 5.233 Å, c = 10.852 Å, α = 87.66 °, β = 89.85 °, γ = 77.30 °
V ×1; neighbours 4 O at 1.66–1.81 Å
V ×1; neighbours 5 O at 1.61–2.00 Å
V ×1; neighbours 5 O at 1.60–1.98 Å
V ×1; neighbours 5 O at 1.67–2.46 Å
O ×1; neighbours 2 V at 1.78–1.81 Å
O ×1; neighbours 2 V at 1.68–2.00 Å
O ×1; neighbours 2 V at 1.68–1.98 Å
O ×1; neighbours 2 V at 1.78–1.81 Å
O ×1; neighbours 1 V at 1.60 Å
O ×1; neighbours 2 V at 1.68–1.93 Å
O ×1; neighbours 2 V at 1.66–1.97 Å
O ×1; neighbours 2 V at 1.61–2.46 Å
O ×1; neighbours 2 V at 1.67–1.94 Å
O ×1; neighbours 2 V at 1.67–1.96 Å
Volume 88.3 Å³ per formula unit, formation energy -1518 kJ/mol

### V2O5
Space group P1 (No. 1), 105 atoms in the conventional cell
Cell: a = 11.749 Å, b = 11.789 Å, c = 12.179 Å, α = 85.82 °, β = 88.76 °, γ = 82.15 °
V: neighbours 4 to 6 O at 1.57–2.28 Å
O: neighbours 1 to 3 V at 1.57–2.28 Å
Volume 111.1 Å³ per formula unit, formation energy -1501 kJ/mol

### VO2
Space group P1 (No. 1), 36 atoms in the conventional cell
Cell: a = 5.854 Å, b = 5.870 Å, c = 13.865 Å, α = 90.03 °, β = 90.68 °, γ = 119.80 °
V ×1; neighbours 6 O at 1.66–2.17 Å, 2 V at 2.75–2.77 Å
V ×1; neighbours 6 O at 1.66–2.17 Å, 2 V at 2.75–2.78 Å
V ×1; neighbours 6 O at 1.66–2.24 Å, 3 V at 2.74–2.86 Å
V ×1; neighbours 6 O at 1.65–2.16 Å, 2 V at 2.77 Å
V ×1; neighbours 6 O at 1.67–2.19 Å, 2 V at 2.76–2.78 Å
V ×1; neighbours 6 O at 1.74–2.09 Å, 2 V at 2.86 Å
V ×1; neighbours 4 O at 1.78–1.87 Å
V ×1; neighbours 6 O at 1.81–2.24 Å, 2 V at 2.80 Å
V ×1; neighbours 6 O at 1.66–2.13 Å, 3 V at 2.74–2.87 Å
V ×1; neighbours 6 O at 1.93–2.08 Å, 2 V at 2.81–2.83 Å
V ×1; neighbours 6 O at 1.93–2.08 Å, 2 V at 2.80–2.83 Å
V ×1; neighbours 4 O at 1.68–1.88 Å
O ×1; neighbours 2 V at 1.65–2.06 Å
O ×1; neighbours 3 V at 1.92 Å
O ×1; neighbours 2 V at 1.66–2.06 Å
O ×1; neighbours 2 V at 1.66–2.04 Å
O ×1; neighbours 2 V at 1.66–2.04 Å
O ×1; neighbours 3 V at 1.78–2.17 Å
O ×1; neighbours 3 V at 1.92 Å
O ×1; neighbours 3 V at 1.78–2.17 Å
O ×1; neighbours 4 V at 1.88–2.07 Å
O ×1; neighbours 2 V at 1.66–2.02 Å
O ×1; neighbours 2 V at 1.67–2.00 Å
O ×1; neighbours 3 V at 1.80–2.16 Å
O ×1; neighbours 3 V at 1.90–1.93 Å
O ×1; neighbours 3 V at 1.77–2.19 Å
O ×1; neighbours 3 V at 1.74–2.24 Å
O ×1; neighbours 3 V at 1.91–1.95 Å
O ×1; neighbours 4 V at 1.87–2.10 Å
O ×1; neighbours 3 V at 1.81–2.09 Å
O ×1; neighbours 3 V at 1.83–2.02 Å
O ×1; neighbours 3 V at 1.84–2.13 Å
O ×1; neighbours 3 V at 1.69–2.21 Å
O ×1; neighbours 3 V at 1.68–2.24 Å
O ×1; neighbours 3 V at 1.83–1.95 Å
O ×1; neighbours 3 V at 1.71–2.06 Å
Volume 34.5 Å³ per formula unit, formation energy -675 kJ/mol

### V6O11
Space group Cmcm (No. 63), 68 atoms in the conventional cell
Cell: a = 5.641 Å, b = 9.868 Å, c = 13.069 Å
V ×8; neighbours 6 O at 1.90–2.06 Å, 1 V at 2.64 Å
V ×4; neighbours 6 O at 1.92–2.01 Å, 4 V at 2.84 Å
V ×8; neighbours 6 O at 1.91–2.01 Å, 4 V at 2.82–2.84 Å
V ×4; neighbours 5 O at 1.71–2.10 Å
O ×8; neighbours 3 V at 1.82–1.96 Å
O ×4; neighbours 3 V at 1.71–2.06 Å
O ×16; neighbours 3 V at 1.90–1.92 Å
O ×8; neighbours 3 V at 1.90–1.91 Å
O ×8; neighbours 4 V at 2.01–2.10 Å
Volume 181.9 Å³ per formula unit, formation energy -4034 kJ/mol